# Crystal structures (calculated, ±1.2 kcal/mol per atom)

Ti2FeRuRh4B2
Space group P2/m (No. 10), 20 atoms in the conventional cell
Cell: a = 9.037 Å, b = 3.009 Å, c = 9.113 Å, β = 90.20 °
Ti ×2; neighbours 3 B at 2.57–2.81 Å, 8 Rh at 2.70–2.90 Å, 2 Ru at 2.84 Å, 2 Ti at 3.01 Å, 2 Fe at 3.31–3.38 Å
Ti ×2; neighbours 3 B at 2.52–2.79 Å, 2 Ru at 2.71 Å, 8 Rh at 2.73–2.90 Å, 2 Ti at 3.01 Å, 2 Fe at 3.30–3.38 Å
Fe ×1; neighbours 4 Rh at 2.54 Å, 4 Ru at 2.55 Å, 2 Fe at 3.01 Å, 4 Ti at 3.30 Å
Fe ×1; neighbours 8 Rh at 2.53 Å, 2 Fe at 3.01 Å, 4 Ti at 3.38 Å
B ×2; neighbours 6 Rh at 2.14–2.20 Å, 3 Ti at 2.57–2.79 Å
B ×2; neighbours 2 Ru at 2.14 Å, 4 Rh at 2.16–2.20 Å, 3 Ti at 2.52–2.81 Å
Ru ×2; neighbours 2 B at 2.14 Å, 2 Fe at 2.55 Å, 4 Rh at 2.69–2.91 Å, 4 Ti at 2.71–2.84 Å, 2 Ru at 3.01 Å
Rh ×2; neighbours 2 B at 2.15 Å, 2 Fe at 2.55 Å, 6 Rh at 2.68–3.01 Å, 4 Ti at 2.80–2.90 Å
Rh ×2; neighbours 2 B at 2.14 Å, 2 Fe at 2.54 Å, 4 Rh at 2.66–3.01 Å, 4 Ti at 2.75–2.88 Å, 2 Ru at 2.90 Å
Rh ×2; neighbours 2 B at 2.16 Å, 2 Fe at 2.53 Å, 5 Rh at 2.66–3.01 Å, 1 Ru at 2.76 Å, 4 Ti at 2.78–2.90 Å
Rh ×1; neighbours 4 B at 2.20 Å, 4 Rh at 2.66–3.01 Å, 2 Ru at 2.69 Å, 4 Ti at 2.70 Å
Rh ×1; neighbours 4 B at 2.20 Å, 6 Rh at 2.66–3.01 Å, 4 Ti at 2.73 Å
Volume 123.9 Å³ per formula unit, formation energy -131 kcal/mol

Sc2FeRh5B2
Space group P4/mbm (No. 127), 20 atoms in the conventional cell
Cell: a = 9.213 Å, c = 3.051 Å
Sc ×4; neighbours 3 B at 2.61–2.80 Å, 10 Rh at 2.75–2.91 Å, 2 Sc at 3.05 Å, 2 Fe at 3.40 Å
Fe ×2; neighbours 8 Rh at 2.59 Å, 2 Fe at 3.05 Å, 4 Sc at 3.40 Å
B ×4; neighbours 6 Rh at 2.18–2.23 Å, 3 Sc at 2.61–2.80 Å
Rh ×8; neighbours 2 B at 2.18 Å, 2 Fe at 2.59 Å, 6 Rh at 2.70–3.05 Å, 4 Sc at 2.82–2.91 Å
Rh ×2; neighbours 4 B at 2.23 Å, 6 Rh at 2.70–3.05 Å, 4 Sc at 2.75 Å
Volume 129.5 Å³ per formula unit, formation energy -174 kcal/mol

---

# Crystal structure (±0.05 eV/atom)

### FeRh18Zn10B8
Space group P4/mbm (No. 127), 74 atoms in the conventional cell
Cell: a = 17.651 Å, c = 2.855 Å
Zn ×4; neighbours 8 Rh at 2.65–2.70 Å, 3 Zn at 2.85–3.03 Å
Zn ×8; neighbours 10 Rh at 2.71–2.83 Å, 2 Zn at 2.85 Å
Zn ×4; neighbours 8 Rh at 2.56 Å, 4 Zn at 2.85–3.03 Å
Zn ×4; neighbours 4 Zn at 2.53–2.94 Å, 2 B at 2.57 Å, 8 Rh at 2.61–2.79 Å
Fe ×2; neighbours 8 Rh at 2.54 Å, 2 Fe at 2.85 Å
B ×8; neighbours 6 Rh at 2.10–2.21 Å
B ×8; neighbours 6 Rh at 2.10–2.19 Å, 1 Zn at 2.57 Å
Rh ×8; neighbours 4 B at 2.17–2.21 Å, 4 Zn at 2.65–2.82 Å, 6 Rh at 2.70–2.87 Å
Rh ×8; neighbours 2 B at 2.10 Å, 6 Zn at 2.56–2.83 Å, 6 Rh at 2.70–3.16 Å
Rh ×8; neighbours 2 B at 2.10 Å, 6 Zn at 2.56–2.71 Å, 6 Rh at 2.76–3.20 Å
Rh ×8; neighbours 2 B at 2.13 Å, 2 Fe at 2.54 Å, 4 Zn at 2.75–2.83 Å, 6 Rh at 2.77–2.98 Å
Rh ×4; neighbours 4 B at 2.19 Å, 4 Zn at 2.79 Å, 6 Rh at 2.82–2.87 Å
Volume 444.7 Å³ per formula unit, formation energy -0.427 eV/atom